# Crystal structures (computed, ±0.05 eV per atom)

### CsMg14HfO15
Space group Pmm2 (No. 25), 31 atoms in the conventional cell
Cell: a = 4.114 Å, b = 8.305 Å, c = 12.046 Å
Cs ×1 at 0.0000 0.5000 0.9457; neighbours 5 O at 2.82–3.53 Å
Hf ×1 at 0.0000 0.0000 0.4644; neighbours 5 O at 2.01–2.06 Å
Mg ×1 at 0.0000 0.0000 0.0792; neighbours 4 O at 1.95–2.08 Å
Mg ×1 at 0.0000 0.5000 0.4687; neighbours 6 O at 1.96–2.21 Å
Mg ×2 at 0.5000 0.2572 0.1031; neighbours 5 O at 2.02–2.26 Å
Mg ×2 at 0.5000 0.2626 0.4650; neighbours 6 O at 1.98–2.21 Å
Mg ×1 at 0.5000 0.5000 0.6458; neighbours 5 O at 2.04–2.08 Å
Mg ×1 at 0.5000 0.0000 0.6886; neighbours 2 O at 2.13 Å
Mg ×1 at 0.5000 0.5000 0.2708; neighbours 6 O at 1.98–2.48 Å
Mg ×1 at 0.5000 0.0000 0.2672; neighbours 6 O at 1.97–2.35 Å
Mg ×2 at 0.0000 0.2557 0.6561; neighbours 4 O at 2.03–2.16 Å
Mg ×2 at 0.0000 0.2667 0.2643; neighbours 6 O at 1.97–2.57 Å
O ×1 at 0.0000 0.5000 0.6525; neighbours 5 Mg at 2.03–2.21 Å, 1 Cs at 3.53 Å
O ×1 at 0.0000 0.5000 0.3056; neighbours 5 Mg at 1.96–2.10 Å
O ×1 at 0.0000 0.0000 0.2974; neighbours 1 Hf at 2.01 Å, 4 Mg at 2.09–2.25 Å
O ×2 at 0.5000 0.2495 0.6486; neighbours 5 Mg at 2.06–2.21 Å
O ×2 at 0.5000 0.2490 0.2904; neighbours 6 Mg at 2.09–2.26 Å
O ×1 at 0.5000 0.5000 0.1064; neighbours 3 Mg at 1.98–2.02 Å, 2 Cs at 2.82 Å
O ×1 at 0.5000 0.0000 0.1037; neighbours 5 Mg at 1.97–2.14 Å
O ×1 at 0.5000 0.5000 0.4766; neighbours 6 Mg at 1.98–2.48 Å
O ×1 at 0.5000 0.0000 0.4626; neighbours 2 Hf at 2.06 Å, 3 Mg at 2.18–2.35 Å
O ×2 at 0.0000 0.2317 0.1029; neighbours 4 Mg at 1.95–2.07 Å, 1 Cs at 2.92 Å
O ×2 at 0.0000 0.2457 0.4769; neighbours 1 Hf at 2.05 Å, 5 Mg at 2.07–2.57 Å
Volume 411.6 Å³ per formula unit, formation energy -84.40 eV per formula unit

### NdSb
Space group Fm-3m (No. 225), 8 atoms in the conventional cell
Cell: a = 6.299 Å
Nd ×4 at 0.5000 0.0000 0.0000; neighbours 6 Sb at 3.15 Å, 12 Nd at 4.45 Å
Sb ×4 at 0.0000 0.5000 0.5000; neighbours 6 Nd at 3.15 Å
Volume 62.5 Å³ per formula unit, formation energy -2.83 eV per formula unit
Same arrangement of atoms: PrTe, YC, LaP, CeBi

### CaGa2N2
Space group P2_1/c (No. 14), 20 atoms in the conventional cell
Cell: a = 5.852 Å, b = 9.744 Å, c = 5.635 Å, β = 105.46 °
Ca ×4 at 0.4461 0.1277 0.2635; neighbours 4 N at 2.40–2.71 Å
Ga ×4 at 0.8240 0.3763 0.3885; neighbours 2 N at 1.99–2.02 Å
Ga ×4 at 0.0809 0.3693 0.0557; neighbours 4 N at 1.96–2.01 Å
N ×4 at 0.8582 0.8013 0.1024; neighbours 3 Ga at 1.96–1.99 Å, 2 Ca at 2.44–2.71 Å
N ×4 at 0.7815 0.4687 0.0587; neighbours 3 Ga at 1.96–2.02 Å, 2 Ca at 2.40–2.43 Å
Volume 77.4 Å³ per formula unit, formation energy -2.29 eV per formula unit

### ClF3
Space group P2_1/c (No. 14), 32 atoms in the conventional cell
Cell: a = 8.017 Å, b = 4.287 Å, c = 14.454 Å, β = 95.46 °
Cl ×4 at 0.2936 0.0364 0.0869; neighbours 3 F at 1.59–1.74 Å
Cl ×4 at 0.8869 0.9948 0.6348; neighbours 3 F at 1.59–1.75 Å
F ×4 at 0.0780 0.2961 0.4462; neighbours 1 Cl at 1.75 Å
F ×4 at 0.1643 0.7350 0.2877; neighbours 1 Cl at 1.69 Å
F ×4 at 0.6135 0.2516 0.4725; neighbours 1 Cl at 1.70 Å
F ×4 at 0.6997 0.6290 0.1303; neighbours 1 Cl at 1.59 Å
F ×4 at 0.5689 0.0222 0.8281; neighbours 1 Cl at 1.59 Å
F ×4 at 0.2091 0.3188 0.1550; neighbours 1 Cl at 1.74 Å
Volume 61.8 Å³ per formula unit, formation energy -2.19 eV per formula unit

### Na2O9
Space group P1 (No. 1), 44 atoms in the conventional cell
Cell: a = 4.415 Å, b = 11.763 Å, c = 16.096 Å, α = 89.95 °, β = 89.94 °, γ = 80.85 °
Na ×1 at 0.2051 0.5972 0.9526; neighbours 8 O at 2.31–3.02 Å
Na ×1 at 0.7952 0.9030 0.4522; neighbours 8 O at 2.30–3.02 Å
Na ×1 at 0.7949 0.4024 0.0474; neighbours 8 O at 2.30–3.02 Å
Na ×1 at 0.2052 0.0965 0.5483; neighbours 8 O at 2.31–3.02 Å
Na ×1 at 0.3645 0.7297 0.3486; neighbours 7 O at 2.29–2.99 Å
Na ×1 at 0.6359 0.7710 0.8491; neighbours 7 O at 2.29–2.98 Å
Na ×1 at 0.6355 0.2710 0.6510; neighbours 7 O at 2.29–2.99 Å
Na ×1 at 0.3639 0.2293 0.1514; neighbours 7 O at 2.29–2.98 Å
O ×1 at 0.7350 0.5943 0.1710; neighbours 1 O at 1.20 Å, 1 Na at 2.99 Å
O ×1 at 0.2616 0.9011 0.6699; neighbours 1 O at 1.20 Å, 1 Na at 3.00 Å
O ×1 at 0.2651 0.4050 0.8290; neighbours 1 O at 1.20 Å, 1 Na at 2.99 Å
O ×1 at 0.7381 0.0977 0.3302; neighbours 1 O at 1.20 Å, 1 Na at 3.00 Å
O ×1 at 0.5082 0.8455 0.6856; neighbours 1 O at 1.20 Å, 1 Na at 2.80 Å
O ×1 at 0.4896 0.6505 0.1872; neighbours 1 O at 1.20 Å, 1 Na at 2.79 Å
O ×1 at 0.4918 0.1535 0.3145; neighbours 1 O at 1.20 Å, 1 Na at 2.80 Å
O ×1 at 0.5107 0.3490 0.8128; neighbours 1 O at 1.20 Å, 1 Na at 2.79 Å
O ×1 at 0.2481 0.9193 0.2078; neighbours 1 O at 1.21 Å
O ×1 at 0.7551 0.5800 0.7091; neighbours 1 O at 1.21 Å
O ×1 at 0.7525 0.0805 0.7915; neighbours 1 O at 1.21 Å
O ×1 at 0.2456 0.4197 0.2914; neighbours 1 O at 1.21 Å
O ×1 at 0.7275 0.5444 0.9366; neighbours 1 O at 1.35 Å, 4 Na at 2.31–2.98 Å
O ×1 at 0.2728 0.9559 0.4366; neighbours 1 O at 1.35 Å, 4 Na at 2.30–2.99 Å
O ×1 at 0.2725 0.4551 0.0632; neighbours 1 O at 1.35 Å, 4 Na at 2.30–2.98 Å
O ×1 at 0.7276 0.0435 0.5639; neighbours 1 O at 1.35 Å, 4 Na at 2.31–2.99 Å
O ×1 at 0.1055 0.5212 0.5144; neighbours 1 O at 1.21 Å
O ×1 at 0.8852 0.9839 0.0115; neighbours 1 O at 1.21 Å
O ×1 at 0.8940 0.4806 0.4858; neighbours 1 O at 1.21 Å
O ×1 at 0.1126 0.0187 0.9875; neighbours 1 O at 1.21 Å
O ×1 at 0.1601 0.7137 0.8302; neighbours 1 O at 1.35 Å, 3 Na at 2.32–2.39 Å
O ×1 at 0.8405 0.7869 0.3297; neighbours 1 O at 1.35 Å, 3 Na at 2.32–2.39 Å
O ×1 at 0.8397 0.2866 0.1702; neighbours 1 O at 1.35 Å, 3 Na at 2.32–2.39 Å
O ×1 at 0.1595 0.2139 0.6702; neighbours 1 O at 1.35 Å, 3 Na at 2.32–2.39 Å
O ×1 at 0.8868 0.6775 0.3588; neighbours 1 O at 1.35 Å, 3 Na at 2.29–3.02 Å
O ×1 at 0.1136 0.8231 0.8593; neighbours 1 O at 1.35 Å, 3 Na at 2.29–3.02 Å
O ×1 at 0.1133 0.3230 0.6406; neighbours 1 O at 1.35 Å, 3 Na at 2.29–3.02 Å
O ×1 at 0.8863 0.1772 0.1413; neighbours 1 O at 1.35 Å, 3 Na at 2.29–3.02 Å
O ×1 at 0.4506 0.9590 0.1735; neighbours 1 O at 1.21 Å
O ×1 at 0.5551 0.5435 0.6714; neighbours 1 O at 1.21 Å
O ×1 at 0.5491 0.0409 0.8255; neighbours 1 O at 1.21 Å
O ×1 at 0.4452 0.4565 0.3291; neighbours 1 O at 1.21 Å
O ×1 at 0.3176 0.8501 0.4713; neighbours 1 O at 1.35 Å, 3 Na at 2.31–2.42 Å
O ×1 at 0.6827 0.6499 0.9718; neighbours 1 O at 1.35 Å, 3 Na at 2.31–2.42 Å
O ×1 at 0.6830 0.1492 0.5290; neighbours 1 O at 1.35 Å, 3 Na at 2.31–2.42 Å
O ×1 at 0.3174 0.3496 0.0282; neighbours 1 O at 1.35 Å, 3 Na at 2.31–2.42 Å
Volume 206.3 Å³ per formula unit, formation energy -4.94 eV per formula unit

### SrCa7Mn8O23
Space group P1 (No. 1), 156 atoms in the conventional cell
Cell: a = 10.578 Å, b = 10.619 Å, c = 14.993 Å, α = 90.02 °, β = 90.15 °, γ = 90.19 °
Sr: neighbours 8 to 12 O at 2.34–3.18 Å
Ca: neighbours 9 to 12 O at 2.26–3.15 Å
Mn: neighbours 4 to 6 O at 1.80–2.04 Å
O: neighbours 2 Mn at 1.80–2.04 Å, 1 to 4 Ca at 2.26–3.15 Å, 0 to 3 Sr at 2.34–3.18 Å
Volume 421.0 Å³ per formula unit, formation energy -98.93 eV per formula unit